## Polymorphs of NbRhGe (computed, ±0.5 kcal/mol)

A) F-43m, 54.5 Å³ per formula unit, relative energy 54.6 kcal/mol; a = 6.020 Å
   Nb (0.750, 0.750, 0.250): 4 Rh at 2.61 Å, 4 Ge at 2.61 Å
   Ge (0.000, 0.500, 0.500): 4 Nb at 2.61 Å, 6 Rh at 3.01 Å
   Rh (0.000, 0.000, 0.500): 4 Nb at 2.61 Å, 6 Ge at 3.01 Å

B) Pnma, 45.5 Å³ per formula unit, relative energy 0.0 kcal/mol; a = 6.435 Å, b = 3.825 Å, c = 7.400 Å
   Nb (0.473, 0.750, 0.321): 5 Ge at 2.70–2.76 Å, 6 Rh at 2.93–3.04 Å, 6 Nb at 3.28–3.83 Å
   Ge (0.239, 0.750, 0.624): 4 Rh at 2.43–2.50 Å, 5 Nb at 2.70–2.76 Å
   Rh (0.856, 0.750, 0.562): 4 Ge at 2.43–2.50 Å, 2 Rh at 2.81 Å, 6 Nb at 2.93–3.04 Å


## Polymorphs of NbRhSi

A) F-43m, 49.2 Å³ per formula unit, energy above the lowest 50.0 kcal/mol; a = 5.816 Å
   Nb (0.500, 0.500, 0.500): 4 Si at 2.52 Å, 6 Rh at 2.91 Å
   Si (0.250, 0.250, 0.250): 4 Rh at 2.52 Å, 4 Nb at 2.52 Å
   Rh (0.000, 0.000, 0.000): 4 Si at 2.52 Å, 6 Nb at 2.91 Å
B) Pnma, 43.4 Å³ per formula unit, energy above the lowest 0.0 kcal/mol; a = 6.390 Å, b = 3.733 Å, c = 7.278 Å
   Nb (0.975, 0.250, 0.326): 5 Si at 2.67–2.72 Å, 6 Rh at 2.89–2.98 Å, 6 Nb at 3.16–3.73 Å
   Si (0.769, 0.750, 0.124): 4 Rh at 2.37–2.44 Å, 5 Nb at 2.67–2.72 Å
   Rh (0.145, 0.750, 0.063): 4 Si at 2.37–2.44 Å, 2 Rh at 2.78 Å, 6 Nb at 2.89–2.98 Å


## Crystal structures (±0.05 eV/atom)

### Nb6RuRh
Space group Pm-3 (No. 200), 8 atoms in the conventional cell
Cell: a = 5.123 Å
Nb ×6; neighbours 10 Nb at 2.55–3.14 Å, 2 Ru at 2.86 Å, 2 Rh at 2.87 Å
Ru ×1; neighbours 12 Nb at 2.86 Å
Rh ×1; neighbours 12 Nb at 2.87 Å
Volume 134.4 Å³ per formula unit, formation energy −0.264 eV/atom
Same arrangement of atoms: Nb6GaSn, V6OsGe, Nb6AlSi, V6CoNi

### NbRhSb
Space group F-43m (No. 216), 12 atoms in the conventional cell
Cell: a = 6.140 Å
Nb ×4; neighbours 4 Rh at 2.66 Å, 6 Sb at 3.07 Å
Sb ×4; neighbours 4 Rh at 2.66 Å, 6 Nb at 3.07 Å
Rh ×4; neighbours 4 Sb at 2.66 Å, 4 Nb at 2.66 Å
Volume 57.9 Å³ per formula unit, formation energy −0.424 eV/atom
Same arrangement of atoms: LiMgAs, RuReBr, TaOsPb, TiNiSn

### NbRhSi
Space group Pnma (No. 62), 12 atoms in the conventional cell
Cell: a = 6.390 Å, b = 3.733 Å, c = 7.278 Å
Nb ×4; neighbours 5 Si at 2.67–2.72 Å, 6 Rh at 2.89–2.98 Å, 6 Nb at 3.16–3.73 Å
Si ×4; neighbours 4 Rh at 2.37–2.44 Å, 5 Nb at 2.67–2.72 Å
Rh ×4; neighbours 4 Si at 2.37–2.44 Å, 2 Rh at 2.78 Å, 6 Nb at 2.89–2.98 Å
Volume 43.4 Å³ per formula unit, formation energy −0.906 eV/atom

### NbRhSi
Space group F-43m (No. 216), 12 atoms in the conventional cell
Cell: a = 5.816 Å
Nb ×4; neighbours 4 Si at 2.52 Å, 6 Rh at 2.91 Å
Si ×4; neighbours 4 Rh at 2.52 Å, 4 Nb at 2.52 Å
Rh ×4; neighbours 4 Si at 2.52 Å, 6 Nb at 2.91 Å
Volume 49.2 Å³ per formula unit, formation energy −0.183 eV/atom
Same arrangement of atoms: LiBSn, TcOsIr, WTcNi, LiBeSb

### Ti2NbRh
Space group P4/mmm (No. 123), 4 atoms in the conventional cell
Cell: a = 4.501 Å, c = 3.101 Å
Ti ×2; neighbours 4 Nb at 2.73 Å, 4 Rh at 2.73 Å, 6 Ti at 3.10–3.18 Å
Nb ×1; neighbours 8 Ti at 2.73 Å, 2 Nb at 3.10 Å, 4 Rh at 3.18 Å
Rh ×1; neighbours 8 Ti at 2.73 Å, 2 Rh at 3.10 Å, 4 Nb at 3.18 Å
Volume 62.8 Å³ per formula unit, formation energy −0.367 eV/atom
Same arrangement of atoms: Hf2TcCu, Hf2MoPt, Ta2CrTc, Hf2MnRe

### NbRh2Zn
Space group Fm-3m (No. 225), 16 atoms in the conventional cell
Cell: a = 6.145 Å
Nb ×4; neighbours 8 Rh at 2.66 Å, 6 Zn at 3.07 Å
Zn ×4; neighbours 8 Rh at 2.66 Å, 6 Nb at 3.07 Å
Rh ×8; neighbours 4 Nb at 2.66 Å, 4 Zn at 2.66 Å, 6 Rh at 3.07 Å
Volume 58.0 Å³ per formula unit, formation energy −0.529 eV/atom
Same arrangement of atoms: LiLu2Tc, ScTiRu2, Sc2TcTl, V2CrOs


## Crystal structure (±5 kJ/mol per atom)

### Nd4Rh
Space group Pm (No. 6), 15 atoms in the conventional cell
Cell: a = 6.348 Å, b = 9.825 Å, c = 7.083 Å, β = 90.36 °
Nd ×1 at 0.1502 0.0000 0.5332
Nd ×1 at 0.3412 0.0000 0.0375
Nd ×1 at 0.8640 0.5000 0.4655
Nd ×1 at 0.6530 0.5000 0.9674
Nd ×2 at 0.6709 0.8162 0.6823
Nd ×2 at 0.8394 0.1825 0.1739
Nd ×2 at 0.3391 0.3107 0.3214
Nd ×2 at 0.1777 0.6830 0.8214
Rh ×1 at 0.5771 0.0000 0.3825
Rh ×1 at 0.0770 0.5000 0.1196
Rh ×1 at 0.4413 0.5000 0.6184
Volume 147.2 Å³ per formula unit, formation energy -151 kJ/mol